# Crystal structure (computed, ±3 kJ/mol per atom)

CoBi2O6
Space group Pm (No. 6), 9 atoms in the conventional cell
Cell: a = 3.863 Å, b = 3.589 Å, c = 8.164 Å, β = 93.07 °
Co ×1 at 0.0121 0.5000 0.8127
Bi ×1 at 0.5885 0.0000 0.5044
Bi ×1 at 0.6582 0.0000 0.0935
O ×1 at 0.9380 0.5000 0.5915
O ×1 at 0.9743 0.0000 0.3226
O ×1 at 0.4453 0.5000 0.8211
O ×1 at 0.5038 0.5000 0.3149
O ×1 at 0.9772 0.5000 0.0425
O ×1 at 0.9027 0.0000 0.8259
Volume 113.0 Å³ per formula unit, formation energy -580 kJ/mol

* * *

# Crystal structures (±0.05 eV per atom)

### FeN2S3Cl5
Space group P2_1/c (No. 14), 44 atoms in the conventional cell
Cell: a = 9.087 Å, b = 10.451 Å, c = 14.080 Å, β = 128.15 °
Fe ×4 at 0.2129 0.3654 0.6868; neighbours 4 Cl at 2.19–2.22 Å
S ×4 at 0.6713 0.2338 0.6133; neighbours 1 N at 1.58 Å, 1 Cl at 2.10 Å, 1 S at 2.17 Å
S ×4 at 0.8519 0.2542 0.8084; neighbours 1 N at 1.60 Å, 1 S at 2.17 Å
S ×4 at 0.6740 0.0229 0.1889; neighbours 2 N at 1.55–1.61 Å
N ×4 at 0.3766 0.6191 0.4166; neighbours 2 S at 1.58–1.61 Å
N ×4 at 0.8003 0.4005 0.8084; neighbours 2 S at 1.55–1.60 Å
Cl ×4 at 0.4366 0.3550 0.0800; neighbours 1 S at 2.10 Å
Cl ×4 at 0.7581 0.5217 0.4317; neighbours 1 Fe at 2.19 Å
Cl ×4 at 0.9755 0.7016 0.9069; neighbours 1 Fe at 2.19 Å
Cl ×4 at 0.1050 0.0140 0.2617; neighbours 1 Fe at 2.22 Å
Cl ×4 at 0.5105 0.7928 0.6629; neighbours 1 Fe at 2.19 Å
Volume 262.9 Å³ per formula unit, formation energy −2.78 eV per formula unit

### Na7Sc2Al2SiP5O24
Space group P1 (No. 1), 123 atoms in the conventional cell
Cell: a = 8.736 Å, b = 8.750 Å, c = 21.452 Å, α = 90.05 °, β = 90.18 °, γ = 119.94 °
Na: neighbours 6 to 8 O at 2.31–3.04 Å
Sc: neighbours 6 O at 1.98–2.18 Å
Al: neighbours 6 O at 1.81–2.04 Å
Si: neighbours 4 O at 1.61 Å
P: neighbours 4 O at 1.51–1.56 Å
O: neighbours 0 to 1 P at 1.51–1.56 Å, 0 to 1 Al at 1.81–2.04 Å, 1 to 3 Na at 2.31–3.04 Å, 0 to 1 Sc at 1.98–2.18 Å, 0 to 1 Si at 1.61 Å
Volume 473.6 Å³ per formula unit, formation energy −119.80 eV per formula unit

### Sc3Ni11Si4
Space group P6_3/mmc (No. 194), 36 atoms in the conventional cell
Cell: a = 7.917 Å, c = 8.287 Å
Sc ×6 at 0.6045 0.8022 0.2500; neighbours 5 Si at 2.71–2.95 Å, 10 Ni at 2.72–2.91 Å, 2 Sc at 3.22 Å
Si ×2 at 0.0000 0.0000 0.2500; neighbours 6 Ni at 2.47 Å, 3 Sc at 2.71 Å
Si ×6 at 0.0000 0.5000 0.5000; neighbours 8 Ni at 2.24–2.51 Å, 4 Sc at 2.95 Å
Ni ×12 at 0.6946 0.8473 0.5928; neighbours 3 Si at 2.47–2.51 Å, 6 Ni at 2.52–2.61 Å, 3 Sc at 2.79–2.91 Å
Ni ×6 at 0.5614 0.1228 0.2500; neighbours 2 Si at 2.24 Å, 8 Ni at 2.50–2.54 Å, 2 Sc at 2.72 Å
Ni ×4 at 0.6667 0.3333 0.5018; neighbours 3 Si at 2.29 Å, 6 Ni at 2.54–2.60 Å, 3 Sc at 2.77 Å
Volume 224.9 Å³ per formula unit, formation energy −10.81 eV per formula unit

### Sc16O15
Space group R-3m (No. 166), 93 atoms in the conventional cell
Cell: a = 6.266 Å, c = 30.686 Å
Sc ×18 at 0.3337 0.1669 0.0421; neighbours 5 O at 2.21–2.24 Å
Sc ×6 at 0.3333 0.6667 0.2924; neighbours 6 O at 2.20 Å
Sc ×18 at 0.1658 0.8342 0.2085; neighbours 6 O at 2.19–2.23 Å
Sc ×6 at 0.0000 0.0000 0.1240; neighbours 6 O at 2.22–2.23 Å
O ×9 at 0.1667 0.3333 0.3333; neighbours 6 Sc at 2.20–2.22 Å
O ×18 at 0.4967 0.5033 0.2493; neighbours 6 Sc at 2.19–2.24 Å
O ×9 at 0.8333 0.6667 0.1667; neighbours 6 Sc at 2.21–2.23 Å
O ×6 at 0.0000 0.0000 0.2495; neighbours 6 Sc at 2.20–2.21 Å
O ×3 at 0.3333 0.6667 0.1667; neighbours 6 Sc at 2.23 Å
Volume 347.8 Å³ per formula unit, formation energy −94.28 eV per formula unit

### CoCuNiS4
Space group Imma (No. 74), 28 atoms in the conventional cell
Cell: a = 6.671 Å, b = 6.752 Å, c = 9.468 Å
Co ×4 at 0.2500 0.7500 0.2500; neighbours 6 S at 2.24 Å
Cu ×4 at 0.5000 0.7500 0.6284; neighbours 4 S at 2.25 Å
Ni ×4 at 0.0000 0.5000 0.5000; neighbours 6 S at 2.27 Å
S ×8 at 0.7728 0.7500 0.4866; neighbours 1 Co at 2.24 Å, 1 Cu at 2.26 Å, 2 Ni at 2.27 Å
S ×8 at 0.5000 0.4726 0.7607; neighbours 2 Co at 2.25 Å, 1 Cu at 2.25 Å, 1 Ni at 2.27 Å
Volume 106.6 Å³ per formula unit, formation energy −3.34 eV per formula unit

### BN
Space group Pnma (No. 62), 8 atoms in the conventional cell
Cell: a = 4.827 Å, b = 2.575 Å, c = 4.280 Å
B ×4 at 0.1601 0.2500 0.0920; neighbours 4 N at 1.50–1.64 Å
N ×4 at 0.3208 0.2500 0.3927; neighbours 4 B at 1.50–1.64 Å
Volume 13.3 Å³ per formula unit, formation energy −2.19 eV per formula unit

### K2Mn7H18C18O40
Space group P-1 (No. 2), 85 atoms in the conventional cell
Cell: a = 6.804 Å, b = 10.437 Å, c = 14.189 Å, α = 106.70 °, β = 100.83 °, γ = 92.40 °
K ×2 at 0.0941 0.5860 0.1847; neighbours 10 O at 2.73–3.53 Å
Mn ×1 at 0.5000 0.5000 0.0000; neighbours 6 O at 1.66–1.94 Å
Mn ×2 at 0.1324 0.1990 0.4282; neighbours 6 O at 1.90–2.15 Å
Mn ×2 at 0.2732 0.2830 0.2437; neighbours 6 O at 1.90–2.16 Å
Mn ×2 at 0.0412 0.9841 0.2003; neighbours 6 O at 1.88–2.17 Å
H ×2 at 0.6810 0.3616 0.2221; neighbours 1 C at 1.09 Å
H ×2 at 0.6416 0.7874 0.1053; neighbours 1 C at 1.09 Å
H ×2 at 0.8108 0.2172 0.0270; neighbours 1 C at 1.09 Å
H ×2 at 0.4884 0.9662 0.0663; neighbours 1 C at 1.09 Å
H ×2 at 0.3188 0.8563 0.4350; neighbours 1 C at 1.09 Å
H ×2 at 0.5637 0.0154 0.3131; neighbours 1 C at 1.10 Å
H ×2 at 0.9398 0.5338 0.3944; neighbours 1 C at 1.09 Å
H ×2 at 0.7084 0.3556 0.4717; neighbours 1 C at 1.09 Å
H ×2 at 0.3704 0.2098 0.6304; neighbours 1 C at 1.10 Å
C ×2 at 0.5745 0.4015 0.1725; neighbours 1 H at 1.09 Å, 2 O at 1.25 Å
C ×2 at 0.7706 0.7391 0.0814; neighbours 1 H at 1.09 Å, 2 O at 1.25–1.27 Å
C ×2 at 0.9161 0.1892 0.0842; neighbours 1 H at 1.09 Å, 2 O at 1.24–1.28 Å
C ×2 at 0.3888 0.0200 0.1128; neighbours 1 H at 1.09 Å, 2 O at 1.24–1.27 Å
C ×2 at 0.2473 0.9252 0.3971; neighbours 1 H at 1.09 Å, 2 O at 1.25–1.27 Å
C ×2 at 0.7250 0.0353 0.3165; neighbours 1 H at 1.10 Å, 2 O at 1.23–1.27 Å
C ×2 at 0.0337 0.4507 0.3815; neighbours 1 H at 1.09 Å, 2 O at 1.25 Å
C ×2 at 0.5519 0.3262 0.4324; neighbours 1 H at 1.09 Å, 2 O at 1.24–1.28 Å
C ×2 at 0.2365 0.2615 0.6440; neighbours 1 H at 1.10 Å, 2 O at 1.23–1.29 Å
O ×2 at 0.6419 0.4269 0.1021; neighbours 1 C at 1.26 Å, 1 Mn at 1.94 Å, 1 K at 3.27 Å
O ×2 at 0.7474 0.6169 0.0279; neighbours 1 C at 1.27 Å, 1 Mn at 1.94 Å, 2 K at 3.02–3.53 Å
O ×2 at 0.4044 0.6125 0.0837; neighbours 1 Mn at 1.66 Å, 1 K at 2.81 Å
O ×2 at 0.4003 0.4152 0.1877; neighbours 1 C at 1.25 Å, 1 Mn at 2.02 Å, 1 K at 2.80 Å
O ×2 at 0.9427 0.8015 0.1072; neighbours 1 C at 1.25 Å, 1 Mn at 1.99 Å, 1 K at 2.92 Å
O ×2 at 0.1508 0.1530 0.2905; neighbours 3 Mn at 1.88–1.90 Å
O ×2 at 0.0384 0.2872 0.1448; neighbours 1 C at 1.28 Å, 1 Mn at 1.93 Å, 1 K at 3.00 Å
O ×2 at 0.3936 0.1438 0.1296; neighbours 1 C at 1.24 Å, 1 Mn at 2.16 Å
O ×2 at 0.1677 0.4565 0.3330; neighbours 1 C at 1.25 Å, 1 Mn at 2.13 Å, 1 K at 2.79 Å
O ×2 at 0.5239 0.3045 0.3372; neighbours 1 C at 1.28 Å, 1 Mn at 1.91 Å
O ×2 at 0.9071 0.0707 0.0850; neighbours 1 C at 1.24 Å, 1 Mn at 2.16 Å
O ×2 at 0.2812 0.9469 0.1451; neighbours 1 C at 1.27 Å, 1 Mn at 1.95 Å
O ×2 at 0.1606 0.8792 0.3070; neighbours 1 C at 1.25 Å, 1 Mn at 2.17 Å, 1 K at 3.02 Å
O ×2 at 0.7774 0.9882 0.2327; neighbours 1 C at 1.27 Å, 1 Mn at 1.93 Å
O ×2 at 0.2655 0.0467 0.4519; neighbours 1 C at 1.27 Å, 1 Mn at 1.94 Å
O ×2 at 0.8348 0.0985 0.3979; neighbours 1 C at 1.23 Å, 1 Mn at 2.15 Å
O ×2 at 0.9963 0.3584 0.4188; neighbours 1 C at 1.26 Å, 1 Mn at 1.96 Å
O ×2 at 0.4216 0.3156 0.4808; neighbours 1 C at 1.24 Å, 1 Mn at 2.15 Å
O ×2 at 0.1010 0.2542 0.5650; neighbours 1 C at 1.29 Å, 1 Mn at 1.92 Å
O ×2 at 0.2208 0.3219 0.7298; neighbours 1 C at 1.23 Å, 1 K at 2.73 Å
Volume 943.1 Å³ per formula unit, formation energy −101.56 eV per formula unit

### Ni2Mo4N
Space group Fd-3m (No. 227), 112 atoms in the conventional cell, origin choice 2
Cell: a = 11.182 Å
Ni ×32 at 0.2087 0.5413 0.0413; neighbours 9 Mo at 2.42–2.83 Å, 3 Ni at 2.65 Å
Mo ×48 at 0.5675 0.3750 0.8750; neighbours 2 N at 2.12 Å, 4 Ni at 2.65–2.83 Å, 2 Mo at 2.84 Å
Mo ×16 at 0.7500 0.7500 0.5000; neighbours 6 Ni at 2.42 Å, 6 Mo at 2.84 Å
N ×16 at 0.2500 0.5000 0.7500; neighbours 6 Mo at 2.12 Å
Volume 87.4 Å³ per formula unit, formation energy −1.46 eV per formula unit